# Crystal structure (calculated, ±0.05 eV/atom)

Mg6VW
Space group Amm2 (No. 38), 16 atoms in the conventional cell
Cell: a = 4.754 Å, b = 5.915 Å, c = 10.868 Å
Mg ×4 at 0.0000 0.7385 0.0782
Mg ×2 at 0.0000 0.0000 0.3289
Mg ×4 at 0.5000 0.2585 0.4234
Mg ×2 at 0.5000 0.0000 0.1708
V ×2 at 0.0000 0.5000 0.3072
W ×2 at 0.5000 0.5000 0.1902
Volume 152.8 Å³ per formula unit, formation energy 0.337 eV/atom


# Crystal structure (±0.7 kcal/mol per atom)

MnF4
Space group R-3c (No. 167), 90 atoms in the conventional cell
Cell: a = 9.499 Å, c = 12.920 Å
Mn ×18 at 0.5000 0.5000 0.0000; neighbours 6 F at 1.72–1.87 Å
F ×36 at 0.4890 0.6431 0.0764; neighbours 1 Mn at 1.72 Å
F ×18 at 0.1801 0.0000 0.7500; neighbours 2 Mn at 1.87 Å
F ×18 at 0.9855 0.6522 0.0833; neighbours 2 Mn at 1.86 Å
Volume 56.1 Å³ per formula unit, formation energy -256 kcal/mol